## Polymorphs of NdErFe17 (calculated, ±7 meV/atom)

A) R3m, 259.7 Å³ per formula unit, relative energy 0 meV/atom
   Nd: 19 Fe at 3.03–3.29 Å, 1 Er at 3.97 Å
   Er: 19 Fe at 3.01–3.26 Å, 1 Nd at 3.97 Å
   Fe: 10 Fe at 2.43–2.62 Å, 1 Er at 3.25 Å, 1 Nd at 3.29 Å
   Fe: 9 Fe at 2.45–2.64 Å, 1 Nd at 3.08 Å, 2 Er at 3.17–3.26 Å
   Fe: 9 Fe at 2.46–2.66 Å, 1 Er at 3.08 Å, 2 Nd at 3.19–3.24 Å
   Fe: 11 Fe at 2.43–3.53 Å, 1 Er at 3.02 Å, 1 Nd at 3.03 Å
   Fe: 13 Fe at 2.39–2.76 Å, 1 Nd at 3.05 Å
   Fe: 13 Fe at 2.39–2.77 Å, 1 Er at 3.01 Å

B) P6_3/mmc, 259.5 Å³ per formula unit, relative energy 1 meV/atom
   Nd: 20 Fe at 2.97–3.21 Å
   Er: 18 Fe at 2.98–3.28 Å, 2 Er at 4.15 Å
   Fe: 11 Fe at 2.42–3.51 Å, 1 Er at 2.98 Å, 1 Nd at 3.05 Å
   Fe: 9 Fe at 2.44–2.68 Å, 2 Er at 3.11–3.28 Å, 1 Nd at 3.15 Å
   Fe: 13 Fe at 2.37–2.76 Å, 1 Nd at 2.97 Å
   Fe: 10 Fe at 2.46–2.61 Å, 2 Nd at 3.21 Å